## Relaxed crystal structures (calculated, machine-learned potential, ±0.03 eV/atom)

K2AgF4
Space group P2_1/c (No. 14), 14 atoms in the conventional cell
Cell: a = 6.950 Å, b = 6.316 Å, c = 6.271 Å, β = 114.93 °
K ×4 at 0.2869 0.9866 0.6771; neighbours 6 F at 2.56–2.81 Å
Ag ×2 at 0.0000 0.0000 0.0000; neighbours 6 F at 2.07–2.50 Å
F ×4 at 0.9316 0.6943 0.2109; neighbours 2 Ag at 2.07–2.50 Å, 3 K at 2.61–2.81 Å
F ×4 at 0.3191 0.5802 0.6165; neighbours 1 Ag at 2.08 Å, 3 K at 2.56–2.70 Å
Volume 124.8 Å³ per formula unit, formation energy -2.215 eV/atom

K2AgMnF6
Space group I4/mmm (No. 139), 20 atoms in the conventional cell
Cell: a = 5.979 Å, c = 8.675 Å
K ×4 at 0.0000 0.5000 0.7500; neighbours 12 F at 2.99–3.04 Å
Mn ×2 at 0.0000 0.0000 0.0000; neighbours 6 F at 1.85–2.05 Å
Ag ×2 at 0.0000 0.0000 0.5000; neighbours 6 F at 2.29–2.38 Å
F ×8 at 0.7190 0.2810 0.5000; neighbours 1 Mn at 1.85 Å, 1 Ag at 2.38 Å, 4 K at 3.04 Å
F ×4 at 0.5000 0.5000 0.7363; neighbours 1 Mn at 2.05 Å, 1 Ag at 2.29 Å, 4 K at 2.99 Å
Volume 155.1 Å³ per formula unit, formation energy -2.574 eV/atom
Same arrangement of atoms: Rb2LiTiF6, Ba2CrSnO6, Sr2FeTiO6, Rb2AgRuF6

K2AgNbF6
Space group P-1 (No. 2), 10 atoms in the conventional cell
Cell: a = 6.034 Å, b = 6.095 Å, c = 6.154 Å, α = 90.14 °, β = 119.08 °, γ = 118.88 °
K ×2 at 0.4959 0.7377 0.2342; neighbours 8 F at 2.62–3.42 Å
Nb ×1 at 0.0000 0.0000 0.0000; neighbours 6 F at 2.05–2.13 Å
Ag ×1 at 0.0000 0.5000 0.5000; neighbours 6 F at 2.36–2.48 Å
F ×2 at 0.9248 0.1231 0.6754; neighbours 1 Nb at 2.05 Å, 1 Ag at 2.48 Å, 3 K at 2.62–3.31 Å
F ×2 at 0.9996 0.7038 0.8397; neighbours 1 Nb at 2.05 Å, 1 Ag at 2.43 Å, 2 K at 2.69 Å
F ×2 at 0.4740 0.2868 0.1839; neighbours 1 Nb at 2.13 Å, 1 Ag at 2.36 Å, 3 K at 2.67–3.42 Å
Volume 164.7 Å³ per formula unit, formation energy -2.593 eV/atom

K2AgNdF6
Space group Fm-3m (No. 225), 40 atoms in the conventional cell
Cell: a = 9.211 Å
K ×8 at 0.2500 0.7500 0.7500; neighbours 12 F at 3.26 Å
Nd ×4 at 0.5000 0.5000 0.0000; neighbours 6 F at 2.23 Å
Ag ×4 at 0.0000 0.0000 0.5000; neighbours 6 F at 2.38 Å
F ×24 at 0.2579 0.5000 0.0000; neighbours 1 Nd at 2.23 Å, 1 Ag at 2.38 Å, 4 K at 3.26 Å
Volume 195.3 Å³ per formula unit, formation energy -3.022 eV/atom
Same arrangement of atoms: Rb2LiNdCl6, Rb2ScInBr6, K2LiScF6, Rb2InAuI6